## Crystal structures (computed, from a machine-learned potential, ±0.05 eV per atom)

### CaMg14B
Space group P1 (No. 1), 16 atoms in the conventional cell
Cell: a = 5.904 Å, b = 6.530 Å, c = 10.053 Å, α = 88.10 °, β = 85.12 °, γ = 71.33 °
Ca ×1 at 0.2366 0.1106 0.8673; neighbours 1 B at 2.71 Å, 14 Mg at 3.16–3.72 Å
Mg ×1 at 0.0889 0.1458 0.4219; neighbours 11 Mg at 2.97–3.45 Å
Mg ×1 at 0.6489 0.0282 0.3374; neighbours 11 Mg at 3.04–3.41 Å
Mg ×1 at 0.6861 0.5754 0.9266; neighbours 1 B at 2.43 Å, 7 Mg at 2.86–3.25 Å, 2 Ca at 3.69–3.72 Å
Mg ×1 at 0.6100 0.5403 0.3695; neighbours 11 Mg at 2.86–3.30 Å
Mg ×1 at 0.2054 0.6032 0.8593; neighbours 1 B at 2.56 Å, 8 Mg at 2.92–3.50 Å, 2 Ca at 3.16–3.38 Å
Mg ×1 at 0.0733 0.6416 0.4045; neighbours 10 Mg at 3.01–3.38 Å
Mg ×1 at 0.8423 0.4397 0.6571; neighbours 1 B at 2.49 Å, 10 Mg at 2.86–3.50 Å, 1 Ca at 3.44 Å
Mg ×1 at 0.9265 0.3148 0.1530; neighbours 8 Mg at 2.86–3.29 Å, 1 Ca at 3.34 Å
Mg ×1 at 0.4052 0.3210 0.6004; neighbours 1 B at 2.52 Å, 10 Mg at 3.02–3.32 Å, 1 Ca at 3.20 Å
Mg ×1 at 0.3923 0.3708 0.1327; neighbours 10 Mg at 2.88–3.52 Å, 1 Ca at 3.55 Å
Mg ×1 at 0.3917 0.8172 0.6002; neighbours 10 Mg at 2.93–3.41 Å, 1 Ca at 3.24 Å
Mg ×1 at 0.3081 0.8610 0.1567; neighbours 9 Mg at 3.09–3.52 Å, 1 Ca at 3.28 Å
Mg ×1 at 0.8252 0.9500 0.6943; neighbours 1 B at 2.50 Å, 8 Mg at 3.05–3.45 Å, 2 Ca at 3.53–3.60 Å
Mg ×1 at 0.7654 0.9938 0.0007; neighbours 1 B at 2.62 Å, 7 Mg at 2.99–3.40 Å, 2 Ca at 3.28–3.35 Å
B ×1 at 0.5939 0.2865 0.8186; neighbours 6 Mg at 2.43–2.62 Å, 1 Ca at 2.71 Å
Volume 365.9 Å³ per formula unit, formation energy 1.89 eV per formula unit

### CaMgB6O22
Space group P1 (No. 1), 60 atoms in the conventional cell
Cell: a = 6.743 Å, b = 7.356 Å, c = 16.148 Å, α = 88.83 °, β = 85.89 °, γ = 65.12 °
Ca ×1 at 0.5225 0.6575 0.7549; neighbours 9 O at 2.26–2.74 Å
Ca ×1 at 0.5546 0.2578 0.2492; neighbours 9 O at 2.33–3.05 Å
Mg ×1 at 0.0830 0.9383 0.9822; neighbours 6 O at 2.08–2.19 Å
Mg ×1 at 0.9033 0.0647 0.4808; neighbours 6 O at 2.03–2.42 Å
B ×1 at 0.1640 0.9964 0.8293; neighbours 4 O at 1.43–1.49 Å
B ×1 at 0.9165 0.9567 0.1287; neighbours 4 O at 1.45–1.47 Å
B ×1 at 0.8212 0.9122 0.6520; neighbours 4 O at 1.44–1.48 Å
B ×1 at 0.1549 0.1086 0.3231; neighbours 4 O at 1.45–1.50 Å
B ×1 at 0.7875 0.2193 0.8622; neighbours 3 O at 1.34–1.38 Å
B ×1 at 0.2833 0.7066 0.1349; neighbours 3 O at 1.34–1.38 Å
B ×1 at 0.5811 0.2593 0.6786; neighbours 3 O at 1.33–1.39 Å
B ×1 at 0.2905 0.7634 0.3508; neighbours 3 O at 1.33–1.39 Å
B ×1 at 0.9730 0.1724 0.6635; neighbours 4 O at 1.45–1.49 Å
B ×1 at 0.9167 0.9202 0.3273; neighbours 4 O at 1.44–1.48 Å
B ×1 at 0.8623 0.8795 0.8359; neighbours 4 O at 1.45–1.48 Å
B ×1 at 0.2350 0.0421 0.1389; neighbours 4 O at 1.45–1.48 Å
O ×1 at 0.8060 0.5096 0.0898; neighbours 1 O at 1.25 Å
O ×1 at 0.3014 0.4466 0.9856; neighbours 1 O at 1.26 Å
O ×1 at 0.5891 0.3374 0.5066; neighbours 1 O at 1.29 Å, 1 Mg at 2.24 Å
O ×1 at 0.4787 0.8680 0.4895; neighbours 1 O at 1.26 Å
O ×1 at 0.0232 0.1612 0.5743; neighbours 1 B at 1.45 Å, 1 Mg at 2.03 Å
O ×1 at 0.7182 0.0459 0.3773; neighbours 1 B at 1.46 Å, 1 Mg at 2.20 Å, 1 Ca at 2.58 Å
O ×1 at 0.9262 0.7998 0.9174; neighbours 1 B at 1.45 Å, 1 Mg at 2.09 Å
O ×1 at 0.2357 0.0750 0.0500; neighbours 1 B at 1.45 Å, 1 Mg at 2.08 Å
O ×1 at 0.0012 0.1563 0.8816; neighbours 2 B at 1.37–1.46 Å, 1 Mg at 2.19 Å
O ×1 at 0.0919 0.7681 0.0958; neighbours 2 B at 1.37–1.47 Å, 1 Mg at 2.19 Å
O ×1 at 0.6065 0.0741 0.6615; neighbours 2 B at 1.33–1.44 Å
O ×1 at 0.3394 0.9148 0.3263; neighbours 2 B at 1.33–1.45 Å
O ×1 at 0.0020 0.9649 0.6686; neighbours 2 B at 1.46 Å
O ×1 at 0.9501 0.0984 0.2986; neighbours 2 B at 1.48–1.50 Å, 1 Ca at 2.60 Å
O ×1 at 0.0853 0.8457 0.8034; neighbours 2 B at 1.48–1.49 Å, 1 Ca at 2.74 Å
O ×1 at 0.9980 0.1038 0.1502; neighbours 2 B at 1.46 Å, 1 Ca at 3.05 Å
O ×1 at 0.8408 0.7316 0.6991; neighbours 1 B at 1.48 Å, 1 O at 1.48 Å, 1 Ca at 2.53 Å
O ×1 at 0.2071 0.2478 0.2694; neighbours 1 B at 1.47 Å, 1 O at 1.49 Å, 1 Ca at 2.37 Å
O ×1 at 0.2703 0.0464 0.7588; neighbours 1 B at 1.43 Å, 1 O at 1.46 Å, 1 Ca at 2.64 Å
O ×1 at 0.7755 0.9315 0.1965; neighbours 1 B at 1.46 Å, 1 O at 1.47 Å, 1 Ca at 2.37 Å
O ×1 at 0.2396 0.3726 0.9286; neighbours 2 O at 1.26 Å
O ×1 at 0.8499 0.5372 0.1611; neighbours 2 O at 1.25–1.27 Å
O ×1 at 0.4275 0.8322 0.5624; neighbours 2 O at 1.26 Å
O ×1 at 0.4092 0.3172 0.4999; neighbours 2 O at 1.24–1.29 Å
O ×1 at 0.1085 0.2189 0.7186; neighbours 1 O at 1.46 Å, 1 B at 1.46 Å
O ×1 at 0.9156 0.8006 0.2583; neighbours 1 B at 1.44 Å, 1 O at 1.47 Å
O ×1 at 0.7737 0.7661 0.7887; neighbours 1 B at 1.46 Å, 1 O at 1.48 Å, 1 Ca at 2.26 Å
O ×1 at 0.3048 0.1764 0.1840; neighbours 1 B at 1.48 Å, 1 O at 1.49 Å, 1 Ca at 2.33 Å
O ×1 at 0.0529 0.2017 0.4022; neighbours 1 B at 1.45 Å, 1 Mg at 2.07 Å
O ×1 at 0.8949 0.8579 0.5651; neighbours 1 B at 1.46 Å, 1 Mg at 2.04 Å
O ×1 at 0.7920 0.0677 0.0605; neighbours 1 B at 1.45 Å, 1 Mg at 2.12 Å
O ×1 at 0.3217 0.8511 0.8818; neighbours 1 B at 1.46 Å, 1 Mg at 2.11 Å, 1 Ca at 2.48 Å
O ×1 at 0.3828 0.4292 0.6817; neighbours 1 B at 1.39 Å, 1 Ca at 2.58 Å
O ×1 at 0.4350 0.5624 0.3464; neighbours 1 B at 1.39 Å, 1 Ca at 2.57 Å
O ×1 at 0.6577 0.4230 0.8707; neighbours 1 B at 1.38 Å, 1 Ca at 2.47 Å
O ×1 at 0.4035 0.5037 0.1466; neighbours 1 B at 1.38 Å, 1 Ca at 2.37 Å
O ×1 at 0.7446 0.3206 0.6874; neighbours 2 B at 1.37–1.49 Å, 1 Ca at 2.52 Å
O ×1 at 0.0831 0.7926 0.3816; neighbours 2 B at 1.38–1.46 Å, 1 Mg at 2.42 Å
O ×1 at 0.7085 0.0912 0.8381; neighbours 2 B at 1.34–1.46 Å
O ×1 at 0.3627 0.8332 0.1598; neighbours 2 B at 1.34–1.46 Å
O ×1 at 0.2815 0.4123 0.8543; neighbours 1 O at 1.27 Å
O ×1 at 0.7467 0.4957 0.2222; neighbours 1 O at 1.27 Å, 1 Ca at 2.59 Å
O ×1 at 0.5704 0.6824 0.5971; neighbours 1 O at 1.27 Å, 1 Ca at 2.56 Å
O ×1 at 0.2375 0.4725 0.5102; neighbours 1 O at 1.24 Å
Volume 362.4 Å³ per formula unit, formation energy -39.36 eV per formula unit

### CaMgB6O17
Space group P1 (No. 1), 50 atoms in the conventional cell
Cell: a = 5.988 Å, b = 8.377 Å, c = 11.483 Å, α = 91.24 °, β = 90.48 °, γ = 92.00 °
Ca ×1 at 0.2510 0.2292 0.5096; neighbours 10 O at 2.30–3.05 Å
Ca ×1 at 0.6672 0.7534 0.5099; neighbours 10 O at 2.39–2.62 Å
Mg ×1 at 0.7355 0.5275 0.9943; neighbours 6 O at 1.93–2.50 Å
Mg ×1 at 0.9620 0.9410 0.0121; neighbours 5 O at 1.89–2.31 Å
B ×1 at 0.3432 0.4107 0.1801; neighbours 4 O at 1.40–1.55 Å
B ×1 at 0.2957 0.0768 0.7913; neighbours 4 O at 1.44–1.49 Å
B ×1 at 0.7425 0.5846 0.7705; neighbours 4 O at 1.43–1.52 Å
B ×1 at 0.7748 0.9301 0.2407; neighbours 4 O at 1.42–1.50 Å
B ×1 at 0.3538 0.5433 0.3660; neighbours 3 O at 1.32–1.43 Å
B ×1 at 0.2654 0.9117 0.6100; neighbours 4 O at 1.40–1.54 Å
B ×1 at 0.6900 0.4093 0.5901; neighbours 4 O at 1.41–1.51 Å
B ×1 at 0.6841 0.0893 0.4198; neighbours 4 O at 1.43–1.50 Å
B ×1 at 0.5907 0.6567 0.2248; neighbours 3 O at 1.33–1.39 Å
B ×1 at 0.5281 0.8421 0.7623; neighbours 3 O at 1.35–1.38 Å
B ×1 at 0.4693 0.3471 0.7673; neighbours 3 O at 1.34–1.39 Å
B ×1 at 0.5132 0.1525 0.2310; neighbours 3 O at 1.36–1.38 Å
O ×1 at 0.9638 0.4158 0.1077; neighbours 1 O at 1.32 Å, 1 Mg at 2.13 Å
O ×1 at 0.7698 0.7572 0.0000; neighbours 2 Mg at 1.89–1.93 Å
O ×1 at 0.3136 0.7160 0.9645; neighbours 1 O at 1.21 Å
O ×1 at 0.2770 0.7988 0.0488; neighbours 1 O at 1.21 Å, 1 Mg at 2.31 Å
O ×1 at 0.6588 0.2329 0.9823; neighbours 1 O at 1.20 Å, 1 Mg at 2.50 Å
O ×1 at 0.8140 0.1632 0.9427; neighbours 1 O at 1.20 Å, 1 Mg at 2.25 Å
O ×1 at 0.1730 0.4583 0.0859; neighbours 1 O at 1.32 Å, 1 B at 1.55 Å
O ×1 at 0.1361 0.0006 0.8741; neighbours 1 B at 1.49 Å, 1 Mg at 1.97 Å
O ×1 at 0.9425 0.5540 0.8454; neighbours 1 B at 1.50 Å, 1 Mg at 2.13 Å
O ×1 at 0.9752 0.0029 0.1817; neighbours 1 B at 1.50 Å, 1 Mg at 2.01 Å
O ×1 at 0.4039 0.2525 0.1603; neighbours 2 B at 1.36–1.40 Å
O ×1 at 0.3324 0.2430 0.8220; neighbours 2 B at 1.34–1.44 Å
O ×1 at 0.6988 0.7501 0.7942; neighbours 2 B at 1.35–1.44 Å
O ×1 at 0.7588 0.7608 0.2043; neighbours 2 B at 1.33–1.47 Å
O ×1 at 0.5333 0.5279 0.1519; neighbours 2 B at 1.38–1.52 Å, 1 Mg at 2.19 Å
O ×1 at 0.4879 0.9812 0.8210; neighbours 2 B at 1.36–1.47 Å
O ×1 at 0.5736 0.4739 0.8283; neighbours 2 B at 1.39–1.52 Å, 1 Mg at 2.16 Å
O ×1 at 0.6153 0.0251 0.1780; neighbours 2 B at 1.38–1.46 Å
O ×1 at 0.2508 0.4375 0.2951; neighbours 2 B at 1.32–1.45 Å, 1 Ca at 3.05 Å
O ×1 at 0.2159 0.0509 0.6723; neighbours 2 B at 1.40–1.45 Å, 1 Ca at 2.42 Å
O ×1 at 0.7713 0.5493 0.6497; neighbours 2 B at 1.41 Å, 1 Ca at 2.46 Å
O ×1 at 0.7731 0.9519 0.3641; neighbours 2 B at 1.42 Å, 1 Ca at 2.46 Å
O ×1 at 0.4760 0.6733 0.3292; neighbours 2 B at 1.37–1.39 Å, 1 Ca at 2.43 Å
O ×1 at 0.4049 0.7985 0.6634; neighbours 2 B at 1.38–1.43 Å, 1 Ca at 2.40 Å
O ×1 at 0.5134 0.3260 0.6506; neighbours 2 B at 1.38–1.44 Å, 1 Ca at 2.36 Å
O ×1 at 0.5228 0.1725 0.3497; neighbours 2 B at 1.37–1.46 Å, 1 Ca at 2.51 Å
O ×1 at 0.0596 0.7238 0.4837; neighbours 1 O at 1.33 Å, 1 Ca at 2.39 Å
O ×1 at 0.0414 0.8307 0.5697; neighbours 1 O at 1.33 Å, 1 B at 1.54 Å, 1 Ca at 2.40 Å
O ×1 at 0.8847 0.3107 0.5583; neighbours 1 O at 1.49 Å, 1 B at 1.49 Å, 1 Ca at 2.39 Å
O ×1 at 0.8800 0.1940 0.4581; neighbours 1 O at 1.49 Å, 1 B at 1.50 Å, 1 Ca at 2.30 Å
O ×1 at 0.3718 0.5157 0.4880; neighbours 1 B at 1.43 Å, 1 O at 1.50 Å, 2 Ca at 2.50–2.62 Å
O ×1 at 0.3645 0.9519 0.4934; neighbours 1 O at 1.48 Å, 1 B at 1.51 Å, 2 Ca at 2.45–2.51 Å
O ×1 at 0.6024 0.4536 0.4719; neighbours 1 O at 1.50 Å, 1 B at 1.51 Å, 2 Ca at 2.56–2.81 Å
O ×1 at 0.5731 0.0402 0.5298; neighbours 1 O at 1.48 Å, 1 B at 1.49 Å, 2 Ca at 2.49–2.55 Å
Volume 287.7 Å³ per formula unit, formation energy -47.95 eV per formula unit

### CaMgB6O17
Space group P1 (No. 1), 50 atoms in the conventional cell
Cell: a = 6.931 Å, b = 7.752 Å, c = 10.633 Å, α = 91.21 °, β = 92.41 °, γ = 90.38 °
Ca ×1 at 0.2070 0.2466 0.4575; neighbours 8 O at 2.31–2.98 Å
Ca ×1 at 0.7854 0.7389 0.4770; neighbours 7 O at 2.25–2.50 Å
Mg ×1 at 0.1032 0.4203 0.9180; neighbours 4 O at 1.82–2.21 Å
Mg ×1 at 0.9161 0.8437 0.9205; neighbours 6 O at 1.96–2.50 Å
B ×1 at 0.2596 0.3981 0.1972; neighbours 4 O at 1.33–1.62 Å
B ×1 at 0.3033 0.1148 0.7755; neighbours 4 O at 1.40–1.71 Å
B ×1 at 0.7467 0.6060 0.7915; neighbours 4 O at 1.42–1.55 Å
B ×1 at 0.6906 0.9014 0.2263; neighbours 4 O at 1.41–1.59 Å
B ×1 at 0.1997 0.6255 0.3641; neighbours 3 O at 1.34–1.43 Å
B ×1 at 0.2790 0.9055 0.6005; neighbours 4 O at 1.40–1.61 Å
B ×1 at 0.7178 0.4071 0.6051; neighbours 4 O at 1.40–1.63 Å
B ×1 at 0.7558 0.1230 0.3850; neighbours 3 O at 1.34–1.40 Å
B ×1 at 0.4802 0.6430 0.2559; neighbours 3 O at 1.32–1.40 Å
B ×1 at 0.5140 0.8681 0.7639; neighbours 3 O at 1.36–1.39 Å
B ×1 at 0.5047 0.3696 0.7698; neighbours 3 O at 1.33–1.42 Å
B ×1 at 0.4704 0.1412 0.2562; neighbours 3 O at 1.35–1.41 Å
O ×1 at 0.9853 0.1573 0.8919; neighbours 1 O at 1.33 Å, 2 Mg at 2.20–2.50 Å
O ×1 at 0.9883 0.8475 0.1135; neighbours 1 O at 1.34 Å, 1 Mg at 2.09 Å
O ×1 at 0.4217 0.7475 0.0163; neighbours 1 O at 1.20 Å
O ×1 at 0.2865 0.7131 0.9458; neighbours 1 O at 1.20 Å
O ×1 at 0.7262 0.3281 0.0391; neighbours 1 O at 1.20 Å
O ×1 at 0.7980 0.2894 0.1396; neighbours 1 O at 1.20 Å
O ×1 at 0.1645 0.4080 0.0860; neighbours 1 B at 1.33 Å, 1 Mg at 1.82 Å
O ×1 at 0.1187 0.0430 0.8628; neighbours 1 O at 1.33 Å, 1 B at 1.71 Å, 1 Mg at 2.20 Å
O ×1 at 0.9184 0.5996 0.8696; neighbours 1 B at 1.42 Å, 2 Mg at 1.96 Å
O ×1 at 0.8044 0.8964 0.0997; neighbours 1 O at 1.34 Å, 1 B at 1.59 Å, 1 Mg at 2.12 Å
O ×1 at 0.2939 0.2132 0.2455; neighbours 2 B at 1.35–1.55 Å, 1 Ca at 2.37 Å
O ×1 at 0.3247 0.2976 0.8025; neighbours 2 B at 1.42–1.45 Å, 1 Mg at 2.21 Å
O ×1 at 0.6886 0.7990 0.8000; neighbours 2 B at 1.37–1.55 Å, 1 Mg at 2.01 Å
O ×1 at 0.6593 0.7248 0.2591; neighbours 2 B at 1.39–1.44 Å, 1 Ca at 2.44 Å
O ×1 at 0.4507 0.4867 0.2073; neighbours 2 B at 1.32–1.49 Å
O ×1 at 0.4620 0.0190 0.8206; neighbours 2 B at 1.36–1.40 Å
O ×1 at 0.5771 0.5090 0.8312; neighbours 2 B at 1.33–1.47 Å
O ×1 at 0.5249 0.9980 0.1926; neighbours 2 B at 1.35–1.41 Å
O ×1 at 0.1431 0.4724 0.3149; neighbours 2 B at 1.34–1.62 Å, 1 Ca at 2.37 Å
O ×1 at 0.2265 0.0697 0.6525; neighbours 2 B at 1.43 Å, 1 Ca at 2.51 Å
O ×1 at 0.7833 0.5651 0.6588; neighbours 2 B at 1.41–1.47 Å, 1 Ca at 2.38 Å
O ×1 at 0.8178 0.9781 0.3246; neighbours 2 B at 1.36–1.45 Å, 1 Ca at 2.50 Å
O ×1 at 0.3391 0.7299 0.3227; neighbours 2 B at 1.35–1.40 Å
O ×1 at 0.3895 0.7920 0.6733; neighbours 2 B at 1.39 Å
O ×1 at 0.6009 0.2953 0.6705; neighbours 2 B at 1.39 Å
O ×1 at 0.5962 0.2112 0.3521; neighbours 2 B at 1.34–1.41 Å, 1 Ca at 2.98 Å
O ×1 at 0.0997 0.6712 0.4745; neighbours 1 B at 1.43 Å, 1 O at 1.46 Å, 1 Ca at 2.25 Å
O ×1 at 0.1065 0.8473 0.5253; neighbours 1 O at 1.46 Å, 1 B at 1.47 Å, 1 Ca at 2.40 Å
O ×1 at 0.8875 0.3446 0.5378; neighbours 1 O at 1.45 Å, 1 B at 1.48 Å, 1 Ca at 2.52 Å
O ×1 at 0.8885 0.1723 0.4824; neighbours 1 B at 1.40 Å, 1 O at 1.45 Å, 1 Ca at 2.31 Å
O ×1 at 0.4014 0.4861 0.5129; neighbours 1 O at 1.30 Å, 1 Ca at 2.34 Å
O ×1 at 0.4135 0.9746 0.4920; neighbours 1 O at 1.30 Å, 1 B at 1.61 Å, 1 Ca at 2.58 Å
O ×1 at 0.5847 0.4858 0.4906; neighbours 1 O at 1.30 Å, 1 B at 1.63 Å, 1 Ca at 2.41 Å
O ×1 at 0.5955 0.9742 0.5282; neighbours 1 O at 1.30 Å, 1 Ca at 2.32 Å
Volume 285.3 Å³ per formula unit, formation energy -49.22 eV per formula unit

### Ca2Mg2B4O13
Space group Pbam (No. 55), 84 atoms in the conventional cell
Cell: a = 8.386 Å, b = 12.266 Å, c = 8.879 Å
Ca ×8 at 0.7649 0.6235 0.2443; neighbours 8 O at 2.30–2.95 Å
Mg ×4 at 0.9985 0.7668 0.0000; neighbours 6 O at 1.95–2.27 Å
Mg ×2 at 0.0000 0.5000 0.0000; neighbours 6 O at 1.92–2.15 Å
Mg ×2 at 0.0000 0.0000 0.0000; neighbours 6 O at 2.05–2.31 Å
B ×4 at 0.7771 0.7761 0.5000; neighbours 4 O at 1.43–1.57 Å
B ×4 at 0.7546 0.9621 0.5000; neighbours 4 O at 1.43–1.58 Å
B ×8 at 0.8978 0.8761 0.2899; neighbours 3 O at 1.36–1.38 Å
O ×8 at 0.9794 0.8794 0.1581; neighbours 1 B at 1.36 Å, 2 Mg at 1.98–2.05 Å, 1 Ca at 2.51 Å
O ×4 at 0.8341 0.5754 0.5000; neighbours 1 O at 1.53 Å, 1 B at 1.58 Å, 2 Ca at 2.42 Å
O ×8 at 0.8727 0.7774 0.3603; neighbours 2 B at 1.38–1.48 Å, 1 Ca at 2.33 Å
O ×4 at 0.6997 0.6598 0.5000; neighbours 1 O at 1.53 Å, 1 B at 1.57 Å, 2 Ca at 2.38 Å
O ×8 at 0.0764 0.6319 0.0902; neighbours 2 Mg at 1.92–1.95 Å, 1 Ca at 2.95 Å
O ×4 at 0.6632 0.8633 0.5000; neighbours 2 B at 1.43 Å
O ×8 at 0.8446 0.9693 0.3584; neighbours 2 B at 1.37–1.47 Å, 1 Ca at 2.33 Å
O ×4 at 0.7602 0.5617 0.0000; neighbours 1 O at 1.52 Å, 2 Mg at 2.15–2.31 Å, 2 Ca at 2.30 Å
O ×4 at 0.7556 0.6856 0.0000; neighbours 1 O at 1.52 Å, 2 Mg at 2.23–2.27 Å, 2 Ca at 2.30 Å
Volume 228.3 Å³ per formula unit, formation energy -51.22 eV per formula unit

### CaMnB2O5
Space group P2_1/c (No. 14), 72 atoms in the conventional cell
Cell: a = 12.393 Å, b = 11.347 Å, c = 5.624 Å, β = 102.28 °
Ca ×4 at 0.5927 0.1179 0.1273; neighbours 8 O at 2.36–2.91 Å
Ca ×4 at 0.0881 0.1273 0.1511; neighbours 7 O at 2.34–2.61 Å
Mn ×4 at 0.7355 0.8712 0.2453; neighbours 6 O at 2.14–2.22 Å
Mn ×4 at 0.7627 0.3716 0.2518; neighbours 6 O at 2.13–2.21 Å
B ×4 at 0.4916 0.1248 0.6283; neighbours 3 O at 1.35–1.42 Å
B ×4 at 0.9895 0.1195 0.6493; neighbours 3 O at 1.35–1.42 Å
B ×4 at 0.8283 0.1234 0.3009; neighbours 3 O at 1.36–1.41 Å
B ×4 at 0.6707 0.8855 0.7087; neighbours 3 O at 1.36–1.40 Å
O ×4 at 0.5626 0.9123 0.1993; neighbours 1 B at 1.36 Å, 1 Mn at 2.15 Å, 2 Ca at 2.39–2.41 Å
O ×4 at 0.7607 0.0518 0.3979; neighbours 1 B at 1.36 Å, 2 Mn at 2.17–2.22 Å, 1 Ca at 2.42 Å
O ×4 at 0.0923 0.3344 0.2223; neighbours 1 B at 1.36 Å, 1 Mn at 2.14 Å, 2 Ca at 2.38–2.46 Å
O ×4 at 0.5921 0.3234 0.1891; neighbours 1 B at 1.35 Å, 1 Mn at 2.14 Å, 2 Ca at 2.36–2.55 Å
O ×4 at 0.7319 0.6908 0.1043; neighbours 1 B at 1.36 Å, 2 Mn at 2.15–2.19 Å, 1 Ca at 2.47 Å
O ×4 at 0.5557 0.8895 0.6234; neighbours 2 B at 1.40–1.42 Å, 1 Ca at 2.54 Å
O ×4 at 0.2144 0.8043 0.8877; neighbours 1 B at 1.36 Å, 2 Mn at 2.13–2.18 Å, 1 Ca at 2.57 Å
O ×4 at 0.0660 0.9238 0.1874; neighbours 1 B at 1.35 Å, 1 Mn at 2.16 Å, 2 Ca at 2.34–2.46 Å
O ×4 at 0.7212 0.9564 0.8951; neighbours 1 B at 1.36 Å, 2 Mn at 2.17–2.21 Å, 2 Ca at 2.61–2.91 Å
O ×4 at 0.9435 0.3739 0.8964; neighbours 2 B at 1.41 Å, 1 Ca at 2.48 Å
Volume 96.6 Å³ per formula unit, formation energy -25.59 eV per formula unit

### Ca2Mn2B4O13
Space group Pm (No. 6), 84 atoms in the conventional cell
Cell: a = 8.720 Å, b = 8.605 Å, c = 11.803 Å, β = 90.23 °
Ca ×2 at 0.7650 0.2720 0.3833; neighbours 8 O at 2.31–2.48 Å
Ca ×2 at 0.2403 0.2658 0.6223; neighbours 8 O at 2.28–2.43 Å
Ca ×2 at 0.2565 0.7297 0.1256; neighbours 8 O at 2.32–2.49 Å
Ca ×2 at 0.7330 0.7309 0.8813; neighbours 8 O at 2.31–2.56 Å
Mn ×1 at 0.5029 0.5000 0.4974; neighbours 6 O at 1.71–2.22 Å
Mn ×1 at 0.0095 0.5000 0.9962; neighbours 6 O at 1.82–2.01 Å
Mn ×1 at 0.0465 0.5000 0.4966; neighbours 5 O at 1.78–1.90 Å, 1 Mn at 2.77 Å
Mn ×1 at 0.4667 0.5000 0.9964; neighbours 5 O at 1.90–2.19 Å, 2 Mn at 2.74–2.81 Å
Mn ×1 at 0.0248 0.5000 0.2626; neighbours 6 O at 1.72–2.54 Å, 1 Mn at 2.77 Å
Mn ×1 at 0.9823 0.5000 0.7324; neighbours 6 O at 1.74–2.43 Å
Mn ×1 at 0.5389 0.5000 0.2285; neighbours 5 O at 1.74–2.18 Å, 1 Mn at 2.81 Å
Mn ×1 at 0.4560 0.5000 0.7640; neighbours 5 O at 1.73–2.13 Å, 1 Mn at 2.74 Å
B ×1 at 0.7837 0.0000 0.2299; neighbours 4 O at 1.41–1.51 Å
B ×1 at 0.2205 0.0000 0.7731; neighbours 4 O at 1.41–1.51 Å
B ×1 at 0.2847 0.0000 0.2725; neighbours 4 O at 1.42–1.51 Å
B ×1 at 0.7128 0.0000 0.7292; neighbours 4 O at 1.41–1.51 Å
B ×1 at 0.7613 0.0000 0.0397; neighbours 4 O at 1.41–1.51 Å
B ×1 at 0.2400 0.0000 0.9634; neighbours 4 O at 1.41–1.50 Å
B ×1 at 0.2641 0.0000 0.4620; neighbours 4 O at 1.41–1.51 Å
B ×1 at 0.7364 0.0000 0.5397; neighbours 4 O at 1.41–1.51 Å
B ×2 at 0.9047 0.2131 0.1282; neighbours 3 O at 1.36–1.40 Å
B ×2 at 0.0990 0.2124 0.8727; neighbours 3 O at 1.35–1.39 Å
B ×2 at 0.4068 0.7870 0.3729; neighbours 3 O at 1.35–1.40 Å
B ×2 at 0.5907 0.7870 0.6274; neighbours 3 O at 1.36–1.41 Å
O ×1 at 0.7032 0.0000 0.3426; neighbours 1 O at 1.50 Å, 1 B at 1.51 Å, 2 Ca at 2.45 Å
O ×1 at 0.3015 0.0000 0.6598; neighbours 1 O at 1.51 Å, 1 B at 1.51 Å, 2 Ca at 2.39 Å
O ×1 at 0.2030 0.0000 0.1599; neighbours 1 O at 1.50 Å, 1 B at 1.51 Å, 2 Ca at 2.41 Å
O ×1 at 0.7937 0.0000 0.8422; neighbours 1 O at 1.50 Å, 1 B at 1.51 Å, 2 Ca at 2.42 Å
O ×1 at 0.6700 0.0000 0.9307; neighbours 1 O at 1.50 Å, 1 B at 1.51 Å, 2 Ca at 2.45 Å
O ×1 at 0.3284 0.0000 0.0728; neighbours 1 B at 1.50 Å, 1 O at 1.50 Å, 2 Ca at 2.49 Å
O ×1 at 0.1756 0.0000 0.5718; neighbours 1 O at 1.51 Å, 1 B at 1.51 Å, 2 Ca at 2.43 Å
O ×1 at 0.8273 0.0000 0.4315; neighbours 1 O at 1.50 Å, 1 B at 1.51 Å, 2 Ca at 2.47 Å
O ×1 at 0.6755 0.0000 0.1403; neighbours 2 B at 1.41 Å
O ×1 at 0.3276 0.0000 0.8632; neighbours 2 B at 1.41 Å
O ×1 at 0.1765 0.0000 0.3617; neighbours 2 B at 1.41 Å
O ×1 at 0.8221 0.0000 0.6411; neighbours 2 B at 1.41 Å
O ×2 at 0.8788 0.1434 0.2295; neighbours 2 B at 1.36–1.49 Å, 1 Ca at 2.35 Å
O ×2 at 0.1248 0.1416 0.7722; neighbours 2 B at 1.35–1.48 Å, 1 Ca at 2.30 Å
O ×2 at 0.3803 0.8579 0.2724; neighbours 2 B at 1.35–1.48 Å, 1 Ca at 2.32 Å
O ×2 at 0.6172 0.8571 0.7284; neighbours 2 B at 1.36–1.49 Å, 1 Ca at 2.33 Å
O ×2 at 0.8532 0.1460 0.0314; neighbours 2 B at 1.36–1.49 Å, 1 Ca at 2.31 Å
O ×2 at 0.1476 0.1459 0.9703; neighbours 2 B at 1.35–1.49 Å, 1 Ca at 2.32 Å
O ×2 at 0.3555 0.8537 0.4696; neighbours 2 B at 1.36–1.49 Å, 1 Ca at 2.31 Å
O ×2 at 0.6447 0.8535 0.5314; neighbours 2 B at 1.36–1.50 Å, 1 Ca at 2.31 Å
O ×2 at 0.9902 0.3504 0.1259; neighbours 1 B at 1.40 Å, 2 Mn at 2.01–2.09 Å, 1 Ca at 2.42 Å
O ×2 at 0.0156 0.3504 0.8716; neighbours 1 B at 1.39 Å, 2 Mn at 1.96–2.11 Å, 1 Ca at 2.56 Å
O ×2 at 0.4913 0.6489 0.3731; neighbours 1 B at 1.40 Å, 2 Mn at 1.95–2.18 Å, 1 Ca at 2.48 Å
O ×2 at 0.5030 0.6500 0.6247; neighbours 1 B at 1.41 Å, 2 Mn at 1.98–2.13 Å, 1 Ca at 2.40 Å
O ×1 at 0.6986 0.5000 0.4920; neighbours 1 Mn at 1.71 Å, 2 Ca at 2.42 Å
O ×1 at 0.2495 0.5000 0.5102; neighbours 2 Mn at 1.78–2.22 Å, 2 Ca at 2.41 Å
O ×1 at 0.2165 0.5000 0.0135; neighbours 2 Mn at 1.82–2.19 Å, 2 Ca at 2.40 Å
O ×1 at 0.8019 0.5000 0.9754; neighbours 1 Mn at 1.83 Å, 2 Ca at 2.35 Å
O ×1 at 0.7336 0.5000 0.2607; neighbours 2 Mn at 1.74–2.54 Å, 2 Ca at 2.45 Å
O ×1 at 0.2607 0.5000 0.7358; neighbours 2 Mn at 1.73–2.43 Å, 2 Ca at 2.43 Å
O ×1 at 0.2197 0.5000 0.2410; neighbours 1 Mn at 1.72 Å, 2 Ca at 2.42 Å
O ×1 at 0.7889 0.5000 0.7673; neighbours 1 Mn at 1.74 Å, 2 Ca at 2.45 Å
O ×2 at 0.0145 0.3610 0.3786; neighbours 2 Mn at 1.82–1.86 Å, 1 Ca at 2.31 Å
O ×2 at 0.9970 0.3626 0.6168; neighbours 2 Mn at 1.81–1.90 Å, 1 Ca at 2.28 Å
O ×2 at 0.5068 0.6396 0.1185; neighbours 2 Mn at 1.79–1.91 Å, 1 Ca at 2.32 Å
O ×2 at 0.4808 0.6408 0.8733; neighbours 2 Mn at 1.78–1.90 Å, 1 Ca at 2.33 Å
Volume 221.4 Å³ per formula unit, formation energy -49.90 eV per formula unit

### Ca3BN3
Space group P4/mmm (No. 123), 7 atoms in the conventional cell
Cell: a = 3.531 Å, c = 8.202 Å
Ca ×1 at 0.0000 0.0000 0.0000; neighbours 6 N at 2.50–2.75 Å
Ca ×2 at 0.5000 0.5000 0.7239; neighbours 5 N at 2.26–2.54 Å
B ×1 at 0.0000 0.0000 0.5000; neighbours 2 N at 1.35 Å
N ×2 at 0.0000 0.0000 0.6643; neighbours 1 B at 1.35 Å, 5 Ca at 2.54–2.75 Å
N ×1 at 0.5000 0.5000 0.0000; neighbours 6 Ca at 2.26–2.50 Å
Volume 102.3 Å³ per formula unit, formation energy -8.14 eV per formula unit